## Crystal structure (calculated, machine-learned potential, ±0.05 eV per atom)

CuH4PO5F
Space group P2_1/c (No. 14), 48 atoms in the conventional cell
Cell: a = 7.558 Å, b = 7.750 Å, c = 9.128 Å, β = 113.21 °
Cu ×4 at 0.3946 0.6867 0.9527
P ×4 at 0.4584 0.4967 0.6853
H ×4 at 0.9966 0.7807 0.1821
H ×4 at 0.8123 0.7657 0.0242
H ×4 at 0.0641 0.6707 0.9605
H ×4 at 0.0961 0.4954 0.8870
O ×4 at 0.4318 0.4844 0.8417
O ×4 at 0.4202 0.3273 0.5963
O ×4 at 0.3499 0.6468 0.5877
O ×4 at 0.9388 0.7144 0.0843
O ×4 at 0.1180 0.6212 0.8878
F ×4 at 0.6784 0.5301 0.7345
Volume 122.8 Å³ per formula unit, formation energy -19.46 eV per formula unit